# Crystal structures (calculated, ±3 kJ/mol per atom)

Na4Ga3NbP6O24
Space group P1 (No. 1), 114 atoms in the conventional cell
Cell: a = 8.557 Å, b = 8.567 Å, c = 21.594 Å, α = 89.94 °, β = 89.86 °, γ = 60.07 °
Na: neighbours 5 to 9 O at 2.27–3.04 Å
Nb: neighbours 6 O at 1.92–1.98 Å
Ga: neighbours 6 O at 1.87–2.11 Å
P: neighbours 4 O at 1.49–1.58 Å
O: neighbours 1 P at 1.49–1.58 Å, 0 to 1 Ga at 1.87–2.11 Å, 0 to 3 Na at 2.27–3.04 Å, 0 to 1 Nb at 1.92–1.98 Å
Volume 457.3 Å³ per formula unit, formation energy -9336 kJ/mol

Na10Ga7NbP12O48
Space group P1 (No. 1), 234 atoms in the conventional cell
Cell: a = 8.595 Å, b = 14.880 Å, c = 21.356 Å, α = 90.03 °, β = 90.04 °, γ = 90.01 °
Na: neighbours 6 to 9 O at 2.27–3.01 Å
Nb: neighbours 6 O at 1.91–1.99 Å
Ga: neighbours 6 O at 1.88–2.06 Å
P: neighbours 4 O at 1.50–1.58 Å
O: neighbours 1 P at 1.50–1.58 Å, 0 to 1 Nb at 1.91–1.99 Å, 0 to 1 Ga at 1.88–2.06 Å, 0 to 3 Na at 2.27–3.01 Å
Volume 910.4 Å³ per formula unit, formation energy -18996 kJ/mol

Na2Ga3NbP4S2O24
Space group P1 (No. 1), 108 atoms in the conventional cell
Cell: a = 8.372 Å, b = 8.375 Å, c = 21.799 Å, α = 89.94 °, β = 89.85 °, γ = 60.02 °
Na: neighbours 6 O at 2.25–2.65 Å
Nb: neighbours 6 O at 1.89–2.05 Å
Ga: neighbours 6 O at 1.84–2.16 Å
P: neighbours 4 O at 1.49–1.59 Å
S: neighbours 4 O at 1.45–1.52 Å
O: neighbours 0 to 1 S at 1.45–1.52 Å, 0 to 1 Ga at 1.84–2.16 Å, 0 to 1 P at 1.49–1.59 Å, 0 to 1 Nb at 1.89–2.05 Å, 0 to 1 Na at 2.25–2.65 Å
Volume 441.3 Å³ per formula unit, formation energy -8046 kJ/mol

NaGa3NbP3S3O24
Space group P1 (No. 1), 105 atoms in the conventional cell
Cell: a = 8.233 Å, b = 8.243 Å, c = 22.108 Å, α = 89.48 °, β = 89.42 °, γ = 60.23 °
Na: neighbours 6 to 7 O at 2.32–3.02 Å
Nb: neighbours 6 O at 1.83–2.09 Å
Ga: neighbours 6 O at 1.84–2.12 Å
P: neighbours 4 O at 1.49–1.61 Å
S: neighbours 4 O at 1.44–1.51 Å
O: neighbours 0 to 1 S at 1.44–1.51 Å, 0 to 1 Ga at 1.84–2.12 Å, 0 to 1 P at 1.49–1.61 Å, 0 to 1 Nb at 1.83–2.09 Å, 0 to 1 Na at 2.32–3.02 Å
Volume 434.1 Å³ per formula unit, formation energy -7343 kJ/mol

Na4GaNb3Si4P2O24
Space group P1 (No. 1), 114 atoms in the conventional cell
Cell: a = 8.765 Å, b = 8.766 Å, c = 21.986 Å, α = 90.32 °, β = 90.10 °, γ = 119.98 °
Na: neighbours 6 to 8 O at 2.27–3.05 Å
Nb: neighbours 6 O at 1.86–2.12 Å
Ga: neighbours 6 O at 1.89–2.23 Å
Si: neighbours 4 O at 1.57–1.66 Å
P: neighbours 4 O at 1.49–1.58 Å
O: neighbours 0 to 1 P at 1.49–1.58 Å, 0 to 1 Ga at 1.89–2.23 Å, 0 to 3 Na at 2.27–3.05 Å, 0 to 1 Si at 1.57–1.66 Å, 0 to 1 Nb at 1.86–2.12 Å
Volume 487.8 Å³ per formula unit, formation energy -10153 kJ/mol

Na3Ga2Nb2SiP5O24
Space group P1 (No. 1), 111 atoms in the conventional cell
Cell: a = 8.578 Å, b = 8.606 Å, c = 21.802 Å, α = 90.11 °, β = 90.08 °, γ = 119.87 °
Na: neighbours 6 to 8 O at 2.28–2.97 Å
Nb: neighbours 6 O at 1.84–2.06 Å
Ga: neighbours 6 O at 1.85–2.08 Å
Si: neighbours 4 O at 1.57–1.67 Å
P: neighbours 4 O at 1.49–1.58 Å
O: neighbours 0 to 1 P at 1.49–1.58 Å, 0 to 1 Nb at 1.84–2.06 Å, 0 to 2 Na at 2.28–2.97 Å, 0 to 1 Si at 1.57–1.67 Å, 0 to 1 Ga at 1.85–2.08 Å
Volume 465.2 Å³ per formula unit, formation energy -9344 kJ/mol

* * *

# Crystal structures (±0.05 eV per atom)

### Nb6GaSb
Space group Pm-3 (No. 200), 8 atoms in the conventional cell
Cell: a = 5.204 Å
Nb ×6; neighbours 10 Nb at 2.59–3.19 Å, 2 Ga at 2.91 Å, 2 Sb at 2.91 Å
Ga ×1; neighbours 12 Nb at 2.91 Å
Sb ×1; neighbours 12 Nb at 2.91 Å
Volume 141.0 Å³ per formula unit, formation energy -2.35 eV per formula unit

### AlBi
Space group F-43m (No. 216), 8 atoms in the conventional cell
Cell: a = 6.299 Å
Al ×4; neighbours 4 Bi at 2.73 Å
Bi ×4; neighbours 4 Al at 2.73 Å
Volume 62.5 Å³ per formula unit, formation energy 0.01 eV per formula unit

### MgTm4Ni
Space group F-43m (No. 216), 96 atoms in the conventional cell
Cell: a = 13.380 Å
Tm ×16; neighbours 3 Ni at 2.74 Å, 3 Mg at 3.43 Å, 9 Tm at 3.44–3.63 Å
Tm ×24; neighbours 2 Ni at 2.75 Å, 2 Mg at 3.46 Å, 10 Tm at 3.54–3.61 Å
Tm ×24; neighbours 2 Mg at 3.23 Å, 2 Ni at 3.43 Å, 10 Tm at 3.44–3.55 Å
Mg ×16; neighbours 3 Mg at 3.02 Å, 9 Tm at 3.23–3.46 Å
Ni ×16; neighbours 9 Tm at 2.74–3.43 Å
Volume 149.7 Å³ per formula unit, formation energy -1.24 eV per formula unit

### Na6Y3NbSi2P4O24
Space group P1 (No. 1), 40 atoms in the conventional cell
Cell: a = 9.070 Å, b = 9.087 Å, c = 9.089 Å, α = 60.35 °, β = 60.71 °, γ = 60.41 °
Na ×1; neighbours 6 O at 2.40–2.66 Å
Na ×1; neighbours 7 O at 2.44–2.99 Å
Na ×1; neighbours 7 O at 2.29–2.90 Å
Na ×1; neighbours 6 O at 2.37–2.60 Å
Na ×1; neighbours 7 O at 2.38–2.84 Å
Na ×1; neighbours 8 O at 2.37–2.86 Å
Y ×1; neighbours 6 O at 2.14–2.32 Å
Y ×1; neighbours 7 O at 2.23–3.05 Å
Y ×1; neighbours 6 O at 2.14–2.33 Å
Nb ×1; neighbours 6 O at 1.87–2.09 Å
Si ×1; neighbours 4 O at 1.59–1.69 Å
Si ×1; neighbours 4 O at 1.60–1.73 Å
P ×1; neighbours 4 O at 1.52–1.58 Å
P ×1; neighbours 4 O at 1.51–1.56 Å
P ×1; neighbours 4 O at 1.53–1.56 Å
P ×1; neighbours 4 O at 1.51–1.58 Å
O ×1; neighbours 1 P at 1.53 Å, 1 Y at 2.32 Å, 3 Na at 2.53–2.66 Å
O ×1; neighbours 1 Si at 1.69 Å, 1 Nb at 1.88 Å, 1 Na at 2.46 Å
O ×1; neighbours 1 P at 1.53 Å, 1 Y at 2.40 Å, 3 Na at 2.41–2.66 Å
O ×1; neighbours 1 Si at 1.60 Å, 1 Y at 2.20 Å, 2 Na at 2.42–2.45 Å
O ×1; neighbours 1 P at 1.53 Å, 1 Y at 2.23 Å, 1 Na at 2.86 Å
O ×1; neighbours 1 P at 1.52 Å, 1 Y at 2.25 Å, 1 Na at 2.39 Å
O ×1; neighbours 1 P at 1.51 Å, 1 Y at 2.15 Å
O ×1; neighbours 1 P at 1.56 Å, 1 Nb at 2.04 Å, 1 Na at 2.37 Å
O ×1; neighbours 1 Si at 1.59 Å, 1 Y at 2.14 Å, 2 Na at 2.63–2.74 Å
O ×1; neighbours 1 P at 1.56 Å, 1 Nb at 2.09 Å, 2 Na at 2.44–2.70 Å
O ×1; neighbours 1 Si at 1.60 Å, 1 Y at 2.24 Å, 2 Na at 2.38–2.40 Å
O ×1; neighbours 1 P at 1.52 Å, 1 Y at 2.24 Å, 2 Na at 2.44–2.79 Å
O ×1; neighbours 1 Si at 1.63 Å, 1 Y at 2.26 Å, 2 Na at 2.44–2.51 Å
O ×1; neighbours 1 P at 1.53 Å, 2 Y at 2.17–3.05 Å, 1 Na at 2.90 Å
O ×1; neighbours 1 Si at 1.60 Å, 1 Y at 2.20 Å, 2 Na at 2.37–2.99 Å
O ×1; neighbours 1 P at 1.58 Å, 1 Nb at 1.95 Å
O ×1; neighbours 1 Si at 1.61 Å, 1 Y at 2.14 Å, 2 Na at 2.43–2.48 Å
O ×1; neighbours 1 P at 1.53 Å, 1 Y at 2.40 Å, 2 Na at 2.43–2.64 Å
O ×1; neighbours 1 Si at 1.73 Å, 1 Nb at 1.87 Å, 1 Na at 2.84 Å
O ×1; neighbours 1 P at 1.51 Å, 1 Y at 2.22 Å, 1 Na at 2.29 Å
O ×1; neighbours 1 P at 1.52 Å, 1 Y at 2.27 Å, 2 Na at 2.33–2.43 Å
O ×1; neighbours 1 P at 1.58 Å, 1 Nb at 2.05 Å, 3 Na at 2.55–2.88 Å
O ×1; neighbours 1 P at 1.52 Å, 1 Y at 2.29 Å, 2 Na at 2.37–2.44 Å
O ×1; neighbours 1 P at 1.54 Å, 1 Y at 2.33 Å, 3 Na at 2.42–2.60 Å
Volume 535.6 Å³ per formula unit, formation energy -118.89 eV per formula unit

### Na8Zn2Al2Si3S3O24
Space group P1 (No. 1), 126 atoms in the conventional cell
Cell: a = 8.753 Å, b = 8.853 Å, c = 21.923 Å, α = 84.33 °, β = 86.08 °, γ = 60.52 °
Na: neighbours 5 to 8 O at 2.20–3.02 Å
Al: neighbours 4 to 6 O at 1.72–2.25 Å
Zn: neighbours 5 to 6 O at 1.86–2.33 Å
Si: neighbours 4 O at 1.59–1.70 Å
S: neighbours 4 O at 1.44–1.50 Å
O: neighbours 0 to 1 Si at 1.59–1.70 Å, 0 to 1 Zn at 1.86–2.33 Å, 0 to 4 Na at 2.20–3.02 Å, 0 to 1 S at 1.44–1.50 Å, 0 to 1 Al at 1.72–2.25 Å
Volume 490.4 Å³ per formula unit, formation energy -99.20 eV per formula unit

### Na3Ni2C2P2O14
Space group P-1 (No. 2), 46 atoms in the conventional cell
Cell: a = 8.006 Å, b = 8.056 Å, c = 8.880 Å, α = 90.47 °, β = 91.14 °, γ = 102.96 °
Na ×2; neighbours 7 O at 2.26–2.64 Å
Na ×2; neighbours 6 O at 2.20–2.64 Å
Na ×2; neighbours 7 O at 2.28–2.71 Å
Ni ×2; neighbours 6 O at 1.86–1.91 Å
Ni ×2; neighbours 6 O at 1.88–2.08 Å
P ×2; neighbours 4 O at 1.52–1.55 Å
P ×2; neighbours 4 O at 1.51–1.56 Å
C ×2; neighbours 3 O at 1.23–1.31 Å
C ×2; neighbours 3 O at 1.21–1.32 Å
O ×2; neighbours 1 C at 1.23 Å, 2 Na at 2.28–2.32 Å
O ×2; neighbours 1 C at 1.21 Å, 1 Na at 2.20 Å
O ×2; neighbours 1 C at 1.31 Å, 1 Ni at 1.88 Å, 2 Na at 2.44–2.64 Å
O ×2; neighbours 1 C at 1.31 Å, 1 Ni at 1.89 Å, 1 Na at 2.42 Å
O ×2; neighbours 1 C at 1.30 Å, 1 Ni at 1.91 Å, 1 Na at 2.26 Å
O ×2; neighbours 1 C at 1.32 Å, 1 Ni at 1.88 Å, 2 Na at 2.28–2.48 Å
O ×2; neighbours 1 P at 1.51 Å, 1 Ni at 2.02 Å, 1 Na at 2.29 Å
O ×2; neighbours 1 P at 1.55 Å, 1 Ni at 1.86 Å, 1 Na at 2.71 Å
O ×2; neighbours 1 P at 1.52 Å, 1 Ni at 2.08 Å, 2 Na at 2.33–2.64 Å
O ×2; neighbours 1 P at 1.56 Å, 1 Ni at 1.86 Å, 1 Na at 2.38 Å
O ×2; neighbours 1 P at 1.52 Å, 1 Ni at 1.90 Å, 1 Na at 2.37 Å
O ×2; neighbours 1 P at 1.52 Å, 1 Ni at 1.92 Å, 2 Na at 2.39–2.41 Å
O ×2; neighbours 1 P at 1.55 Å, 1 Ni at 1.91 Å, 2 Na at 2.57–2.63 Å
O ×2; neighbours 1 P at 1.55 Å, 1 Ni at 1.91 Å, 1 Na at 2.39 Å
Volume 279.0 Å³ per formula unit, formation energy -42.02 eV per formula unit

### Na3Zr2Si2PO12
Space group P1 (No. 1), 80 atoms in the conventional cell
Cell: a = 8.210 Å, b = 9.350 Å, c = 16.204 Å, α = 81.95 °, β = 78.85 °, γ = 65.61 °
Na: neighbours 4 to 7 O at 2.14–3.00 Å
Zr: neighbours 5 to 7 O at 1.79–2.95 Å
Si: neighbours 4 O at 1.56–1.74 Å
P: neighbours 3 to 4 O at 1.52–1.64 Å
O: neighbours 0 to 1 P at 1.52–1.64 Å, 0 to 2 Si at 1.56–1.74 Å, 0 to 3 Na at 2.14–3.00 Å, 0 to 3 Zr at 1.79–2.95 Å
Volume 277.2 Å³ per formula unit, formation energy -55.94 eV per formula unit

### MoWTeS3
Space group P3m1 (No. 156), 12 atoms in the conventional cell
Cell: a = 3.230 Å, c = 34.992 Å
Te ×1; neighbours 3 Mo at 2.67 Å, 6 Te at 3.23 Å
Te ×1; neighbours 3 Mo at 2.67 Å, 6 Te at 3.23 Å
Mo ×1; neighbours 6 S at 2.42 Å
Mo ×1; neighbours 6 Te at 2.67 Å, 6 Mo at 3.23 Å
W ×1; neighbours 6 S at 2.42 Å
W ×1; neighbours 6 S at 2.42 Å
S ×1; neighbours 3 W at 2.42 Å
S ×1; neighbours 3 W at 2.42 Å
S ×1; neighbours 3 Mo at 2.42 Å
S ×1; neighbours 3 Mo at 2.42 Å
S ×1; neighbours 3 W at 2.42 Å
S ×1; neighbours 3 W at 2.42 Å
Volume 158.0 Å³ per formula unit, formation energy -4.15 eV per formula unit

* * *

# Mg14NbGa polymorphs (±10 kJ/mol)

1) P-6m2, 340.9 Å³ per formula unit, energy above the lowest 0.4 kJ/mol
   Mg: 10 to 12 Mg at 3.00–3.27 Å, 0 to 2 Nb at 3.04–3.13 Å, 0 to 2 Ga at 3.05–3.13 Å
   Nb: 12 Mg at 3.04–3.13 Å
   Ga: 12 Mg at 3.05–3.13 Å

2) Amm2, 340.1 Å³ per formula unit, energy above the lowest 0.0 kJ/mol
   Mg: 8 to 12 Mg at 3.02–3.20 Å, 0 to 2 Nb at 3.02–3.16 Å, 0 to 2 Ga at 3.04–3.14 Å
   Nb: 10 Mg at 3.02–3.16 Å, 2 Ga at 3.07 Å
   Ga: 10 Mg at 3.04–3.14 Å, 2 Nb at 3.07 Å

* * *

# Sr3Ga3NbSi2O14 polymorphs (±4 kcal/mol)

a) P321, 299.1 Å³ per formula unit, energy above the lowest 0.0 kcal/mol
   Sr: 8 O at 2.49–2.90 Å
   Nb: 6 O at 1.98 Å
   Ga: 4 O at 1.82–1.86 Å
   Si: 4 O at 1.59–1.64 Å
   O: 1 Si at 1.59 Å, 3 Sr at 2.70 Å
   O: 1 Si at 1.64 Å, 1 Ga at 1.86 Å, 2 Sr at 2.54–2.90 Å
   O: 1 Ga at 1.82 Å, 1 Nb at 1.98 Å, 1 Sr at 2.49 Å
b) P321, 319.2 Å³ per formula unit, energy above the lowest 81.0 kcal/mol
   Sr: 8 O at 2.50–3.10 Å
   Nb: 6 O at 1.98 Å
   Ga: 4 O at 1.83 Å
   Si: 4 O at 1.61 Å
   O: 1 Si at 1.62 Å, 3 Sr at 2.59 Å
   O: 1 Si at 1.61 Å, 1 Ga at 1.83 Å, 2 Sr at 2.67–3.10 Å
   O: 1 Ga at 1.84 Å, 1 Nb at 1.98 Å, 1 Sr at 2.50 Å